Crystal structures (calculated, machine-learned potential, ±0.03 eV/atom)

### MgV4O8F4
Space group P1 (No. 1), 17 atoms in the conventional cell
Cell: a = 5.015 Å, b = 5.112 Å, c = 9.126 Å, α = 77.97 °, β = 77.95 °, γ = 61.11 °
Mg ×1 at 0.9000 0.8730 0.3035
V ×1 at 0.0335 0.0439 0.9699
V ×1 at 0.7657 0.8275 0.7294
V ×1 at 0.4679 0.5434 0.4943
V ×1 at 0.2171 0.2655 0.2427
O ×1 at 0.7967 0.9565 0.8898
O ×1 at 0.9910 0.3656 0.8868
O ×1 at 0.5095 0.8378 0.3865
O ×1 at 0.5421 0.1404 0.6331
O ×1 at 0.0099 0.5730 0.1431
O ×1 at 0.1124 0.7428 0.6302
O ×1 at 0.1884 0.9849 0.1384
O ×1 at 0.2394 0.4838 0.3870
F ×1 at 0.7238 0.5397 0.6396
F ×1 at 0.6301 0.1794 0.1454
F ×1 at 0.8682 0.2223 0.3835
F ×1 at 0.3918 0.7899 0.8647
Volume 198.8 Å³ per formula unit, formation energy -2.614 eV/atom

### MgV4O5F7
Space group P1 (No. 1), 17 atoms in the conventional cell
Cell: a = 4.990 Å, b = 5.410 Å, c = 8.820 Å, α = 72.41 °, β = 89.47 °, γ = 62.76 °
Mg ×1 at 0.7966 0.4045 0.6007
V ×1 at 0.7496 0.4543 0.2561
V ×1 at 0.4586 0.0194 0.4949
V ×1 at 0.2401 0.5406 0.7679
V ×1 at 0.0444 0.9640 0.0106
O ×1 at 0.4088 0.7655 0.0688
O ×1 at 0.4591 0.7166 0.6744
O ×1 at 0.5692 0.2615 0.3135
O ×1 at 0.0278 0.7380 0.8747
O ×1 at 0.0470 0.2584 0.4417
F ×1 at 0.9358 0.7234 0.5709
F ×1 at 0.9153 0.7467 0.1773
F ×1 at 0.9930 0.2457 0.1204
F ×1 at 0.5287 0.7211 0.3826
F ×1 at 0.5903 0.2414 0.9260
F ×1 at 0.5119 0.2431 0.6282
F ×1 at 0.0740 0.2432 0.8056
Volume 199.4 Å³ per formula unit, formation energy -2.874 eV/atom

### MgV2O3F3
Space group P1 (No. 1), 9 atoms in the conventional cell
Cell: a = 4.989 Å, b = 5.053 Å, c = 5.352 Å, α = 115.92 °, β = 91.83 °, γ = 117.74 °
Mg ×1 at 0.1872 0.3948 0.6077
V ×1 at 0.9817 0.0087 0.0026
V ×1 at 0.5124 0.0004 0.4778
O ×1 at 0.1860 0.9435 0.2954
O ×1 at 0.7868 0.1406 0.2812
O ×1 at 0.8682 0.1296 0.7526
F ×1 at 0.3684 0.5091 0.2818
F ×1 at 0.2511 0.8544 0.7614
F ×1 at 0.6081 0.5064 0.7644
Volume 102.6 Å³ per formula unit, formation energy -2.854 eV/atom